Relaxed crystal structure (computed, ±5 kJ/mol per atom)

KBa2Cd2Sb3
Space group Pnma (No. 62), 32 atoms in the conventional cell
Cell: a = 13.062 Å, b = 4.909 Å, c = 16.648 Å
K ×4 at 0.9004 0.7500 0.9454
Ba ×4 at 0.5991 0.7500 0.0720
Ba ×4 at 0.8737 0.7500 0.2102
Cd ×4 at 0.8046 0.7500 0.4157
Cd ×4 at 0.8637 0.7500 0.7162
Sb ×4 at 0.5787 0.7500 0.8651
Sb ×4 at 0.6356 0.7500 0.3027
Sb ×4 at 0.2132 0.7500 0.9250
Volume 266.9 Å³ per formula unit, formation energy −657 kJ/mol